# Crystal structures (calculated, machine-learned potential, ±0.03 eV/atom)

Li8Ni7Fe3O20
Space group P2/m (No. 10), 38 atoms in the conventional cell
Cell: a = 5.082 Å, b = 2.835 Å, c = 23.543 Å, β = 93.52 °
Li ×1 at 0.0000 0.5000 0.5000
Li ×1 at 0.0000 0.0000 0.0000
Li ×2 at 0.1968 0.0000 0.6006
Li ×2 at 0.3902 0.5000 0.6983
Li ×2 at 0.3840 0.0000 0.1933
Fe ×2 at 0.3006 0.5000 0.3961
Fe ×1 at 0.5000 0.0000 0.5000
Ni ×2 at 0.0961 0.0000 0.2967
Ni ×2 at 0.1053 0.5000 0.8022
Ni ×2 at 0.3064 0.0000 0.9015
Ni ×1 at 0.5000 0.5000 0.0000
O ×2 at 0.0307 0.5000 0.6547
O ×2 at 0.0224 0.0000 0.1558
O ×2 at 0.1678 0.0000 0.4476
O ×2 at 0.2028 0.5000 0.2460
O ×2 at 0.2041 0.5000 0.9496
O ×2 at 0.3638 0.5000 0.5500
O ×2 at 0.2424 0.0000 0.7589
O ×2 at 0.4437 0.0000 0.3476
O ×2 at 0.3654 0.0000 0.0416
O ×2 at 0.4052 0.5000 0.8524
Volume 338.6 Å³ per formula unit, formation energy -1.567 eV/atom

Li3Ni2FeO6
Space group C2/m (No. 12), 24 atoms in the conventional cell
Cell: a = 12.934 Å, b = 2.817 Å, c = 5.747 Å, β = 102.99 °
Li ×2 at 0.0000 0.5000 0.0000
Li ×4 at 0.8330 0.0000 0.6736
Fe ×2 at 0.0000 0.5000 0.5000
Ni ×4 at 0.6660 0.5000 0.8356
O ×4 at 0.8350 0.5000 0.3902
O ×4 at 0.5019 0.5000 0.2612
O ×4 at 0.6694 0.0000 0.0584
Volume 102.0 Å³ per formula unit, formation energy -1.675 eV/atom

* * *

# Crystal structures (±3 kJ/mol per atom)

Li3Ni3FeO8
Space group Cmc2_1 (No. 36), 60 atoms in the conventional cell
Cell: a = 5.651 Å, b = 9.778 Å, c = 9.197 Å
Li ×8 at 0.2452 0.5903 0.4461
Li ×4 at 0.0000 0.8388 0.4488
Fe ×4 at 0.0000 0.6589 0.9899
Ni ×8 at 0.2462 0.5841 0.7136
Ni ×4 at 0.0000 0.8309 0.7152
O ×4 at 0.0000 0.9933 0.3150
O ×8 at 0.2491 0.5771 0.0899
O ×4 at 0.0000 0.5126 0.8530
O ×4 at 0.0000 0.6602 0.6078
O ×8 at 0.2255 0.7329 0.8514
O ×4 at 0.0000 0.1739 0.5834
Volume 127.0 Å³ per formula unit, formation energy -2127 kJ/mol

Li4Ni5Fe3O16
Space group Cm (No. 8), 56 atoms in the conventional cell
Cell: a = 9.743 Å, b = 5.591 Å, c = 9.329 Å, β = 90.29 °
Li ×2 at 0.3322 0.0000 0.1100
Li ×2 at 0.0040 0.0000 0.0028
Li ×2 at 0.0009 0.0000 0.5021
Li ×2 at 0.1655 0.5000 0.6071
Fe ×4 at 0.4166 0.2462 0.7860
Fe ×2 at 0.3314 0.5000 0.2860
Ni ×2 at 0.3323 0.0000 0.5093
Ni ×2 at 0.1693 0.0000 0.7848
Ni ×2 at 0.1663 0.5000 0.0122
Ni ×4 at 0.0841 0.7469 0.2851
O ×4 at 0.4187 0.2619 0.3937
O ×2 at 0.4829 0.0000 0.6689
O ×2 at 0.3312 0.0000 0.8917
O ×2 at 0.0024 0.0000 0.6887
O ×2 at 0.0010 0.0000 0.1897
O ×4 at 0.2596 0.2252 0.6683
O ×2 at 0.3417 0.5000 0.8938
O ×2 at 0.1582 0.0000 0.3964
O ×4 at 0.2414 0.7242 0.1695
O ×2 at 0.1652 0.5000 0.3892
O ×4 at 0.0791 0.7584 0.8938
O ×2 at 0.0170 0.5000 0.1669
Volume 254.1 Å³ per formula unit, formation energy -3776 kJ/mol

Li4NiFe5O12
Space group C2 (No. 5), 44 atoms in the conventional cell
Cell: a = 5.122 Å, b = 8.557 Å, c = 10.022 Å, β = 100.43 °
Li ×4 at 0.7487 0.6686 0.2403
Li ×4 at 0.7332 0.3286 0.2400
Fe ×2 at 0.0000 0.6678 0.5000
Fe ×2 at 0.0000 0.6648 0.0000
Fe ×2 at 0.0000 0.3348 0.0000
Fe ×2 at 0.0000 0.3359 0.5000
Fe ×2 at 0.0000 0.0017 0.5000
Ni ×2 at 0.0000 0.0005 0.0000
O ×4 at 0.1032 0.1856 0.8889
O ×4 at 0.6945 0.3223 0.6046
O ×4 at 0.7257 0.6705 0.6039
O ×4 at 0.7989 0.5073 0.3919
O ×4 at 0.1045 0.8146 0.8903
O ×4 at 0.1194 0.4999 0.9008
Volume 216.0 Å³ per formula unit, formation energy -3485 kJ/mol